Relaxed crystal structures (computed, ±0.03 eV/atom)

BaRe2O12
Space group P2_1/c (No. 14), 60 atoms in the conventional cell
Cell: a = 6.686 Å, b = 11.621 Å, c = 14.665 Å, β = 115.81 °
Ba ×4 at 0.3379 0.7546 0.5930; neighbours 9 O at 2.69–3.17 Å
Re ×4 at 0.1800 0.4434 0.4286; neighbours 4 O at 1.71–1.74 Å
Re ×4 at 0.6543 0.6257 0.9007; neighbours 4 O at 1.73 Å
O ×4 at 0.1848 0.5906 0.4488; neighbours 1 Re at 1.73 Å, 1 Ba at 2.70 Å
O ×4 at 0.2799 0.3742 0.5430; neighbours 1 Re at 1.71 Å
O ×4 at 0.9099 0.3963 0.3550; neighbours 1 Re at 1.74 Å, 1 Ba at 2.74 Å
O ×4 at 0.3472 0.4079 0.3697; neighbours 1 Re at 1.73 Å, 1 Ba at 2.70 Å
O ×4 at 0.5446 0.7092 0.7927; neighbours 1 Re at 1.73 Å, 1 Ba at 2.69 Å
O ×4 at 0.5181 0.6516 0.9756; neighbours 1 Re at 1.73 Å, 1 Ba at 2.72 Å
O ×4 at 0.6160 0.4828 0.8646; neighbours 1 Re at 1.73 Å, 1 Ba at 2.71 Å
O ×4 at 0.9373 0.6490 0.9685; neighbours 1 Re at 1.73 Å, 1 Ba at 2.74 Å
O ×4 at 0.9867 0.8233 0.6724; neighbours 2 O at 1.47 Å, 1 Ba at 3.14 Å
O ×4 at 0.7994 0.8636 0.7439; neighbours 2 O at 1.47 Å, 1 Ba at 3.17 Å
O ×4 at 0.9757 0.7219 0.2636; neighbours 2 O at 1.47 Å
O ×4 at 0.0910 0.0669 0.3049; neighbours 2 O at 1.47 Å
Volume 256.4 Å³ per formula unit, formation energy -1.242 eV/atom

Ba10Re3O22
Space group C2/m (No. 12), 70 atoms in the conventional cell
Cell: a = 19.798 Å, b = 5.767 Å, c = 10.133 Å, β = 91.09 °
Ba ×4 at 0.2046 0.5000 0.4069; neighbours 10 O at 2.59–3.10 Å
Ba ×4 at 0.0934 0.5000 0.0816; neighbours 10 O at 2.66–2.99 Å
Ba ×4 at 0.3042 0.5000 0.0869; neighbours 10 O at 2.55–3.03 Å
Ba ×4 at 0.4152 0.5000 0.6919; neighbours 10 O at 2.58–3.03 Å
Ba ×4 at 0.0579 0.5000 0.6622; neighbours 8 O at 2.62–3.18 Å
Re ×2 at 0.0000 0.0000 0.0000; neighbours 6 O at 1.86–1.88 Å
Re ×4 at 0.2399 0.5000 0.7511; neighbours 6 O at 1.85–1.90 Å
O ×8 at 0.1836 0.2744 0.6805; neighbours 1 Re at 1.85 Å, 4 Ba at 2.81–3.10 Å
O ×4 at 0.1943 0.5000 0.9123; neighbours 1 Re at 1.88 Å, 4 Ba at 2.66–2.88 Å
O ×4 at 0.2931 0.5000 0.5981; neighbours 1 Re at 1.89 Å, 4 Ba at 2.58–2.88 Å
O ×8 at 0.2986 0.2666 0.8192; neighbours 1 Re at 1.90 Å, 5 Ba at 2.74–3.03 Å
O ×4 at 0.4098 0.5000 0.9462; neighbours 1 Re at 1.86 Å, 4 Ba at 2.55–2.90 Å
O ×8 at 0.4819 0.2684 0.1256; neighbours 1 Re at 1.88 Å, 4 Ba at 2.74–3.03 Å
O ×4 at 0.0735 0.5000 0.3701; neighbours 6 Ba at 2.61–2.98 Å
O ×4 at 0.0256 0.0000 0.5444; neighbours 1 O at 1.34 Å, 4 Ba at 2.67–3.18 Å
Volume 578.4 Å³ per formula unit, formation energy -2.544 eV/atom

BaReO3
Space group Pm-3m (No. 221), 5 atoms in the conventional cell
Cell: a = 4.019 Å
Ba ×1 at 0.5000 0.5000 0.5000; neighbours 12 O at 2.84 Å
Re ×1 at 0.0000 0.0000 0.0000; neighbours 6 O at 2.01 Å
O ×3 at 0.0000 0.0000 0.5000; neighbours 2 Re at 2.01 Å, 4 Ba at 2.84 Å
Volume 64.9 Å³ per formula unit, formation energy -2.253 eV/atom
Same arrangement of atoms: BeAuO3, RbCaO3, CaRuO3, SmTiO3

Ba5Re3O16
Space group P6_3cm (No. 185), 48 atoms in the conventional cell
Cell: a = 10.813 Å, c = 7.817 Å
Ba ×4 at 0.3333 0.6667 0.9968; neighbours 9 O at 2.70–2.75 Å
Ba ×6 at 0.2607 0.0000 0.7386; neighbours 10 O at 2.77–3.15 Å
Re ×6 at 0.3888 0.0000 0.2915; neighbours 5 O at 1.74–1.83 Å
O ×2 at 0.0000 0.0000 0.7709; neighbours 3 Ba at 2.83 Å
O ×6 at 0.2907 0.0000 0.1148; neighbours 1 Re at 1.74 Å, 3 Ba at 2.96–3.15 Å
O ×12 at 0.4441 0.8678 0.2505; neighbours 1 Re at 1.83 Å, 3 Ba at 2.70–2.77 Å
O ×12 at 0.2539 0.8671 0.4334; neighbours 1 Re at 1.82 Å, 3 Ba at 2.75–2.82 Å
Volume 395.8 Å³ per formula unit, formation energy -2.414 eV/atom

Ba16Re6O37
Space group P-1 (No. 2), 59 atoms in the conventional cell
Cell: a = 5.811 Å, b = 10.727 Å, c = 15.479 Å, α = 87.84 °, β = 89.65 °, γ = 74.41 °
Ba ×2 at 0.4503 0.0975 0.8608; neighbours 11 O at 2.72–3.59 Å
Ba ×2 at 0.8240 0.3651 0.9483; neighbours 12 O at 2.59–3.62 Å
Ba ×2 at 0.5762 0.8391 0.6460; neighbours 10 O at 2.68–3.03 Å
Ba ×2 at 0.0757 0.8220 0.7974; neighbours 12 O at 2.67–3.47 Å
Ba ×2 at 0.3921 0.2135 0.6040; neighbours 10 O at 2.68–3.01 Å
Ba ×2 at 0.2642 0.4735 0.7984; neighbours 8 O at 2.62–2.93 Å
Ba ×2 at 0.7654 0.4665 0.6067; neighbours 12 O at 2.81–3.37 Å
Ba ×1 at 0.0000 0.0000 0.0000; neighbours 6 O at 2.47–2.53 Å
Ba ×1 at 0.0000 0.0000 0.5000; neighbours 6 O at 2.55–2.91 Å
Re ×2 at 0.6248 0.7250 0.9289; neighbours 6 O at 1.82–1.93 Å
Re ×2 at 0.9172 0.1599 0.7330; neighbours 6 O at 1.85–1.92 Å
Re ×2 at 0.1719 0.6524 0.6076; neighbours 6 O at 1.84–1.92 Å
O ×2 at 0.6650 0.6745 0.0499; neighbours 1 Re at 1.93 Å, 5 Ba at 2.75–3.62 Å
O ×2 at 0.0843 0.8312 0.6246; neighbours 1 Re at 1.88 Å, 4 Ba at 2.55–2.95 Å
O ×2 at 0.2623 0.4722 0.6088; neighbours 1 Re at 1.86 Å, 5 Ba at 2.68–3.37 Å
O ×2 at 0.5865 0.8063 0.8224; neighbours 1 Re at 1.82 Å, 4 Ba at 2.74–3.09 Å
O ×2 at 0.5136 0.5828 0.9054; neighbours 1 Re at 1.86 Å, 4 Ba at 2.60–3.47 Å
O ×2 at 0.9356 0.6290 0.9077; neighbours 1 Re at 1.86 Å, 4 Ba at 2.65–3.11 Å
O ×2 at 0.4006 0.6661 0.5274; neighbours 1 Re at 1.84 Å, 4 Ba at 2.80–3.03 Å
O ×2 at 0.9316 0.6663 0.5277; neighbours 1 Re at 1.84 Å, 4 Ba at 2.81–3.03 Å
O ×2 at 0.7492 0.0346 0.7233; neighbours 1 Re at 1.87 Å, 4 Ba at 2.73–3.01 Å
O ×2 at 0.2140 0.0387 0.7234; neighbours 1 Re at 1.87 Å, 4 Ba at 2.72–2.96 Å
O ×2 at 0.9351 0.1225 0.8557; neighbours 1 Re at 1.92 Å, 5 Ba at 2.53–3.27 Å
O ×2 at 0.9027 0.1934 0.6151; neighbours 1 Re at 1.85 Å, 4 Ba at 2.73–2.92 Å
O ×2 at 0.6219 0.2832 0.7488; neighbours 1 Re at 1.88 Å, 5 Ba at 2.62–3.53 Å
O ×2 at 0.0700 0.2905 0.7497; neighbours 1 Re at 1.88 Å, 5 Ba at 2.65–3.41 Å
O ×2 at 0.2959 0.8047 0.9509; neighbours 1 Re at 1.91 Å, 4 Ba at 2.47–3.59 Å
O ×2 at 0.7039 0.8764 0.9654; neighbours 1 Re at 1.91 Å, 5 Ba at 2.51–3.46 Å
O ×1 at 0.5000 0.0000 0.5000; neighbours 6 Ba at 2.76–2.91 Å
O ×2 at 0.4027 0.6409 0.6976; neighbours 1 Re at 1.92 Å, 4 Ba at 2.62–2.82 Å
O ×2 at 0.9501 0.6405 0.6977; neighbours 1 Re at 1.92 Å, 4 Ba at 2.65–2.81 Å
Volume 928.6 Å³ per formula unit, formation energy -2.615 eV/atom

Ba3Re2O9
Space group R-3m (No. 166), 42 atoms in the conventional cell
Cell: a = 5.679 Å, c = 20.577 Å
Ba ×3 at 0.0000 0.0000 0.0000; neighbours 12 O at 2.75–2.84 Å
Ba ×6 at 0.3333 0.6667 0.8787; neighbours 12 O at 2.80–2.99 Å
Re ×6 at 0.6667 0.3333 0.7255; neighbours 6 O at 1.83–2.04 Å
O ×9 at 0.3333 0.1667 0.6667; neighbours 2 Re at 2.04 Å, 4 Ba at 2.84–2.99 Å
O ×18 at 0.5077 0.0153 0.7713; neighbours 1 Re at 1.83 Å, 4 Ba at 2.75–2.86 Å
Volume 191.6 Å³ per formula unit, formation energy -2.469 eV/atom